Relaxed crystal structure (computed, machine-learned potential, ±3 kJ/mol per atom)

Bi4P3O12
Space group P1 (No. 1), 38 atoms in the conventional cell
Cell: a = 8.550 Å, b = 9.107 Å, c = 9.114 Å, α = 110.76 °, β = 108.22 °, γ = 108.11 °
Bi ×1 at 0.3188 0.3547 0.3580; neighbours 5 O at 2.30–2.76 Å
Bi ×1 at 0.5695 0.0656 0.1983; neighbours 4 O at 2.24–2.71 Å
Bi ×1 at 0.2049 0.5109 0.9795; neighbours 6 O at 2.28–2.84 Å
Bi ×1 at 0.8437 0.8463 0.8737; neighbours 5 O at 2.10–2.47 Å
Bi ×1 at 0.9776 0.0524 0.5037; neighbours 5 O at 2.27–2.91 Å
Bi ×1 at 0.5212 0.0474 0.6586; neighbours 5 O at 2.09–2.58 Å
Bi ×1 at 0.9988 0.7089 0.5047; neighbours 3 O at 2.21–2.62 Å
Bi ×1 at 0.5914 0.5100 0.0052; neighbours 5 O at 2.29–2.90 Å
P ×1 at 0.8664 0.2292 0.0941; neighbours 4 O at 1.52–1.56 Å
P ×1 at 0.6094 0.7321 0.3622; neighbours 4 O at 1.51–1.57 Å
P ×1 at 0.2489 0.1227 0.8946; neighbours 4 O at 1.51–1.56 Å
P ×1 at 0.7447 0.3890 0.6401; neighbours 4 O at 1.51–1.57 Å
P ×1 at 0.1415 0.8581 0.2482; neighbours 4 O at 1.52–1.55 Å
P ×1 at 0.3841 0.6557 0.7520; neighbours 4 O at 1.52–1.60 Å
O ×1 at 0.2014 0.0397 0.4065; neighbours 1 P at 1.55 Å, 1 Bi at 2.36 Å
O ×1 at 0.3014 0.8690 0.2062; neighbours 1 P at 1.52 Å, 2 Bi at 2.47–2.84 Å
O ×1 at 0.3134 0.7051 0.8879; neighbours 1 P at 1.53 Å, 1 Bi at 2.28 Å
O ×1 at 0.0715 0.3558 0.1646; neighbours 1 P at 1.53 Å, 2 Bi at 2.30–2.83 Å
O ×1 at 0.5790 0.6632 0.8533; neighbours 1 P at 1.60 Å, 2 Bi at 2.26–2.29 Å
O ×1 at 0.2510 0.4661 0.5973; neighbours 1 P at 1.52 Å, 1 Bi at 2.39 Å
O ×1 at 0.8451 0.0620 0.1129; neighbours 1 P at 1.55 Å, 2 Bi at 2.35–2.71 Å
O ×1 at 0.4287 0.7957 0.6955; neighbours 1 P at 1.52 Å, 1 Bi at 2.36 Å
O ×1 at 0.6619 0.7888 0.2338; neighbours 1 P at 1.57 Å, 2 Bi at 2.38–2.60 Å
O ×1 at 0.0851 0.7120 0.2979; neighbours 1 P at 1.54 Å, 1 Bi at 2.23 Å
O ×1 at 0.4001 0.6312 0.2867; neighbours 1 P at 1.51 Å, 2 Bi at 2.36–2.76 Å
O ×1 at 0.9612 0.8014 0.0828; neighbours 1 P at 1.55 Å, 1 Bi at 2.10 Å
O ×1 at 0.3587 0.2508 0.0937; neighbours 1 P at 1.51 Å, 1 Bi at 2.43 Å
O ×1 at 0.8247 0.5885 0.7022; neighbours 1 P at 1.53 Å, 1 Bi at 2.23 Å
O ×1 at 0.8951 0.3329 0.6752; neighbours 1 P at 1.51 Å, 2 Bi at 2.62–2.91 Å
O ×1 at 0.3891 0.1361 0.8189; neighbours 1 P at 1.55 Å, 2 Bi at 2.20–2.81 Å
O ×1 at 0.5989 0.2820 0.4381; neighbours 1 P at 1.56 Å, 2 Bi at 2.24–2.63 Å
O ×1 at 0.1301 0.9303 0.8430; neighbours 1 P at 1.53 Å, 2 Bi at 2.47–2.62 Å
O ×1 at 0.1167 0.1869 0.8058; neighbours 1 P at 1.56 Å, 2 Bi at 2.27–2.52 Å
O ×1 at 0.6257 0.3396 0.7322; neighbours 1 P at 1.57 Å, 2 Bi at 2.28–2.59 Å
O ×1 at 0.7056 0.9035 0.5432; neighbours 1 P at 1.54 Å, 2 Bi at 2.51–2.58 Å
O ×1 at 0.6919 0.6041 0.3729; neighbours 1 P at 1.55 Å, 2 Bi at 2.21–2.90 Å
O ×1 at 0.7718 0.1599 0.8899; neighbours 1 P at 1.56 Å, 1 Bi at 2.09 Å
O ×1 at 0.7709 0.3126 0.1865; neighbours 1 P at 1.52 Å, 1 Bi at 2.43 Å
Volume 277.4 Å³ per formula unit, formation energy -3337 kJ/mol